Lowest-energy products of mixtures of solids, 0 K (computed, from a machine-learned potential)

Rb2Te + Li2Te: no products of lower energy found

ZrI4 + NdI3: no products of lower energy found

---

Crystal structure (±0.03 eV per atom)

RbMnTe2
Space group I-4m2 (No. 119), 8 atoms in the conventional cell
Cell: a = 4.139 Å, c = 15.975 Å
Rb ×2 at 0.5000 0.0000 0.2500; neighbours 8 Te at 3.72 Å, 4 Rb at 4.14 Å, 4 Mn at 4.50 Å
Mn ×2 at 0.5000 0.5000 0.5000; neighbours 4 Te at 2.68 Å, 4 Rb at 4.50 Å
Te ×4 at 0.5000 0.0000 0.6067; neighbours 2 Mn at 2.68 Å, 4 Rb at 3.72 Å
Volume 136.8 Å³ per formula unit, formation energy -2.75 eV per formula unit

---

Solid-state reactions, energies at 0 K

2 Rb2Te + ZrI4 -> 4 RbI + ZrTe2   -108 ± 8 kcal/mol
3 MgTe + 2 AlBr3 -> 3 MgBr2 + Al2Te3   -46 ± 10 kcal/mol